## Relaxed crystal structures (calculated, from a machine-learned potential, ±1.2 kcal/mol per atom)

Ce5C6Br3
Space group C2/m (No. 12), 56 atoms in the conventional cell
Cell: a = 22.381 Å, b = 3.876 Å, c = 16.293 Å, β = 123.43 °
Ce ×4 at 0.8313 0.0000 0.1208; neighbours 9 C at 2.46–2.85 Å, 1 Br at 3.46 Å
Ce ×4 at 0.1663 0.0000 0.1030; neighbours 6 C at 2.45–2.73 Å, 2 Br at 3.08 Å
Ce ×4 at 0.0055 0.5000 0.3997; neighbours 5 C at 2.51–2.70 Å, 3 Br at 3.07–3.10 Å
Ce ×4 at 0.3374 0.5000 0.3561; neighbours 5 C at 2.38–2.74 Å, 3 Br at 3.01–3.16 Å
Ce ×4 at 0.0018 0.5000 0.1062; neighbours 5 C at 2.49–2.71 Å, 3 Br at 3.07–3.14 Å
C ×4 at 0.8707 0.5000 0.0351; neighbours 1 C at 1.31 Å, 5 Ce at 2.49–2.80 Å
C ×4 at 0.3736 0.0000 0.2719; neighbours 1 C at 1.31 Å, 5 Ce at 2.51–2.85 Å
C ×4 at 0.4639 0.5000 0.4673; neighbours 1 C at 1.36 Å, 5 Ce at 2.38–2.70 Å
C ×4 at 0.1997 0.5000 0.0178; neighbours 1 C at 1.31 Å, 5 Ce at 2.46–2.76 Å
C ×4 at 0.3037 0.0000 0.2178; neighbours 1 C at 1.31 Å, 5 Ce at 2.57–2.78 Å
C ×4 at 0.0358 0.0000 0.0227; neighbours 1 C at 1.35 Å, 5 Ce at 2.45–2.71 Å
Br ×4 at 0.1693 0.5000 0.2524; neighbours 4 Ce at 3.08–3.16 Å
Br ×4 at 0.3292 0.0000 0.4914; neighbours 3 Ce at 3.01–3.10 Å
Br ×4 at 0.0166 0.0000 0.2622; neighbours 5 Ce at 3.07–3.46 Å
Volume 294.9 Å³ per formula unit, formation energy -318 kcal/mol

CH3BrClF
Space group Pnma (No. 62), 28 atoms in the conventional cell
Cell: a = 9.287 Å, b = 6.358 Å, c = 6.820 Å
H ×4 at 0.7333 0.7500 0.5086; neighbours 1 C at 1.09 Å
H ×8 at 0.8722 0.8917 0.3811; neighbours 1 C at 1.08 Å
C ×4 at 0.8072 0.7500 0.3852; neighbours 3 H at 1.08 Å, 1 Cl at 1.80 Å
Br ×4 at 0.9026 0.7500 0.9090; neighbours 1 F at 1.84 Å, 1 Cl at 2.59 Å
Cl ×4 at 0.6985 0.7500 0.1673; neighbours 1 C at 1.80 Å, 1 Br at 2.59 Å
F ×4 at 0.0496 0.7500 0.7292; neighbours 1 Br at 1.84 Å
Volume 100.7 Å³ per formula unit, formation energy -61 kcal/mol

* * *

### CH2BrCl
Space group C2/c (No. 15), 40 atoms in the conventional cell
Cell: a = 11.842 Å, b = 4.323 Å, c = 14.377 Å, β = 112.47 °
H ×8 at 0.8939 0.3569 0.9775; neighbours 1 C at 1.08 Å
H ×8 at 0.8380 0.5139 0.8515; neighbours 1 C at 1.08 Å
C ×8 at 0.8607 0.3076 0.8976; neighbours 2 H at 1.08 Å, 1 Cl at 1.77 Å, 1 Br at 1.93 Å
Br ×8 at 0.7120 0.0712 0.8652; neighbours 1 C at 1.93 Å
Cl ×8 at 0.4737 0.6008 0.8714; neighbours 1 C at 1.77 Å
Volume 85.0 Å³ per formula unit, formation energy -26 kcal/mol

---

### CH2BrCl
Space group P2_12_12 (No. 18), 20 atoms in the conventional cell
Cell: a = 4.148 Å, b = 9.797 Å, c = 8.221 Å
H ×4 at 0.3152 0.0478 0.2119; neighbours 1 C at 1.08 Å
H ×4 at 0.6839 0.4509 0.3085; neighbours 1 C at 1.08 Å
C ×2 at 0.5000 0.0000 0.2857; neighbours 2 H at 1.08 Å, 2 Cl at 1.77 Å
C ×2 at 0.5000 0.5000 0.2355; neighbours 2 H at 1.08 Å, 2 Br at 1.93 Å
Br ×4 at 0.2966 0.3611 0.1052; neighbours 1 C at 1.93 Å
Cl ×4 at 0.6819 0.1284 0.4064; neighbours 1 C at 1.77 Å
Volume 83.5 Å³ per formula unit, formation energy -26 kcal/mol